# MNbTc2 (Fm-3m), M = Sc, Ti, V, Cr and Mn (calculated, from a machine-learned potential, ±0.05 eV per atom)

- ScNbTc2: a 6.373 Å, volume per formula unit 64.7 Å³, M–Tc distance 2.76 Å, formation energy -1.01 eV per formula unit
- TiNbTc2: a 6.256 Å, volume per formula unit 61.2 Å³, M–Tc distance 2.71 Å, formation energy -1.88 eV per formula unit
- VNbTc2: a 6.189 Å, volume per formula unit 59.3 Å³, M–Tc distance 2.68 Å, formation energy -1.50 eV per formula unit
- CrNbTc2: a 6.154 Å, volume per formula unit 58.3 Å³, M–Tc distance 2.66 Å, formation energy -0.43 eV per formula unit
- MnNbTc2: a 6.187 Å, volume per formula unit 59.2 Å³, M–Tc distance 2.68 Å, formation energy -0.49 eV per formula unit


# Polymorphs of NbTc2Sn (±3 kJ/mol)

1) Fm-3m, 64.6 Å³ per formula unit, energy above the lowest 0.0 kJ/mol; a = 6.371 Å
   Nb (0.000, 0.000, 0.500): 8 Tc at 2.76 Å, 6 Sn at 3.19 Å
   Tc (0.750, 0.750, 0.250): 4 Nb at 2.76 Å, 4 Sn at 2.76 Å, 6 Tc at 3.19 Å
   Sn (0.500, 0.500, 0.000): 8 Tc at 2.76 Å, 6 Nb at 3.19 Å
2) Imm2, 64.8 Å³ per formula unit, energy above the lowest 44.6 kJ/mol; a = 3.275 Å, b = 4.329 Å, c = 9.143 Å
   Nb (0.500, 0.500, 0.868): 8 Tc at 2.72–3.20 Å, 4 Sn at 2.90–3.07 Å, 2 Nb at 3.27 Å
   Tc (0.500, 0.000, 0.125): 4 Sn at 2.71 Å, 4 Nb at 2.76–3.20 Å, 6 Tc at 2.78–3.27 Å
   Tc (0.000, 0.000, 0.879): 4 Nb at 2.72 Å, 6 Tc at 2.78–3.27 Å, 4 Sn at 2.81–3.15 Å
   Sn (0.000, 0.500, 0.129): 8 Tc at 2.71–3.15 Å, 4 Nb at 2.90–3.07 Å, 2 Sn at 3.27 Å


# Lowest-energy products of mixtures of solids, 0 K

3 TcO2 + 4 Sm = 3 Tc + 2 Sm2O3   -23.74 ± 0.3 eV
TiO2 + Au: no products of lower energy found
OsTe2 + Mo = Os + MoTe2   -0.51 ± 0.15 eV
3 Tl2Te + 2 Y = 6 Tl + Y2Te3   -6.14 ± 0.4 eV
Cr2Te3 + Sm2Te3: no products of lower energy found
MoO2 + 2 Ca = Mo + 2 CaO   -7.07 ± 0.1 eV


3 TcO2 + 4 Tm ⟶ 3 Tc + 2 Tm2O3   -25.46 ± 0.3 eV
3 TiTe2 + 4 La ⟶ 3 Ti + 2 La2Te3   -11.08 ± 0.5 eV